## Crystal structures (computed, ±0.05 eV per atom)

Zn4Al4H13P8N3O32
Space group P1 (No. 1), 64 atoms in the conventional cell
Cell: a = 8.776 Å, b = 9.389 Å, c = 9.420 Å, α = 90.42 °, β = 96.71 °, γ = 98.37 °
Al: neighbours 4 O at 1.72–1.76 Å
Zn: neighbours 4 O at 1.87–2.05 Å
P: neighbours 4 O at 1.48–1.64 Å
H: neighbours 0 to 1 N at 1.02–1.04 Å, 0 to 1 O at 0.97 Å
N: neighbours 4 H at 1.02–1.04 Å
O: neighbours 1 P at 1.48–1.64 Å, 0 to 1 Zn at 1.87–2.05 Å, 0 to 1 Al at 1.72–1.76 Å, 0 to 1 H at 0.97 Å
Volume 762.3 Å³ per formula unit, formation energy -135.97 eV per formula unit

Al2H8Si3N2O10
Space group P2_1 (No. 4), 100 atoms in the conventional cell
Cell: a = 12.799 Å, b = 6.527 Å, c = 12.814 Å, β = 91.24 °
Al ×2 at 0.1178 0.8835 0.3154; neighbours 4 O at 1.72–1.75 Å
Al ×2 at 0.3785 0.8832 0.1926; neighbours 4 O at 1.73–1.75 Å
Al ×2 at 0.1861 0.1330 0.8853; neighbours 4 O at 1.73–1.76 Å
Al ×2 at 0.3106 0.1312 0.6246; neighbours 4 O at 1.73 Å
Si ×2 at 0.2433 0.4990 0.2631; neighbours 4 O at 1.61–1.63 Å
Si ×2 at 0.2564 0.7473 0.7630; neighbours 4 O at 1.61–1.64 Å
Si ×2 at 0.8820 0.8720 0.3090; neighbours 4 O at 1.60–1.63 Å
Si ×2 at 0.6147 0.8750 0.1811; neighbours 4 O at 1.59–1.65 Å
Si ×2 at 0.1865 0.1251 0.1220; neighbours 4 O at 1.61–1.63 Å
Si ×2 at 0.3167 0.1257 0.3881; neighbours 4 O at 1.60–1.65 Å
H ×2 at 0.9658 0.2683 0.3838; neighbours 1 N at 1.02 Å
H ×2 at 0.0451 0.4740 0.3762; neighbours 1 N at 1.04 Å
H ×2 at 0.9984 0.4005 0.4928; neighbours 1 N at 1.04 Å
H ×2 at 0.9174 0.5051 0.4033; neighbours 1 N at 1.03 Å
H ×2 at 0.5947 0.7371 0.9137; neighbours 1 N at 1.04 Å
H ×2 at 0.5610 0.9742 0.8783; neighbours 1 N at 1.02 Å
H ×2 at 0.4711 0.7851 0.8730; neighbours 1 N at 1.03 Å
H ×2 at 0.5140 0.8705 0.9899; neighbours 1 N at 1.03 Å
H ×2 at 0.3798 0.7221 0.5676; neighbours 1 N at 1.03 Å
H ×2 at 0.4170 0.4852 0.5961; neighbours 1 N at 1.04 Å
H ×2 at 0.4901 0.6231 0.5148; neighbours 1 N at 1.03 Å
H ×2 at 0.3717 0.5378 0.4750; neighbours 1 N at 1.02 Å
H ×2 at 0.1278 0.7223 0.9594; neighbours 1 N at 1.03 Å
H ×2 at 0.0953 0.7627 0.0850; neighbours 1 N at 1.04 Å
H ×2 at 0.1179 0.5243 0.0431; neighbours 1 N at 1.02 Å
H ×2 at 0.0092 0.6499 0.0029; neighbours 1 N at 1.04 Å
N ×2 at 0.9818 0.4105 0.4134; neighbours 4 H at 1.02 Å
N ×2 at 0.5345 0.8437 0.9134; neighbours 4 H at 1.02 Å
N ×2 at 0.4144 0.5939 0.5372; neighbours 4 H at 1.02 Å
N ×2 at 0.0880 0.6637 0.0220; neighbours 4 H at 1.02–1.04 Å
O ×2 at 0.3233 0.6406 0.2006; neighbours 1 Si at 1.61 Å, 1 Al at 1.74 Å
O ×2 at 0.1531 0.6246 0.3211; neighbours 1 Si at 1.61 Å, 1 Al at 1.75 Å
O ×2 at 0.1927 0.8744 0.8484; neighbours 1 Si at 1.61 Å, 1 Al at 1.76 Å
O ×2 at 0.3117 0.8861 0.6766; neighbours 1 Si at 1.61 Å, 1 Al at 1.73 Å
O ×2 at 0.9936 0.9163 0.3670; neighbours 1 Si at 1.62 Å, 1 Al at 1.75 Å
O ×2 at 0.4981 0.8660 0.1303; neighbours 1 Si at 1.62 Å, 1 Al at 1.75 Å
O ×2 at 0.1306 0.1518 0.0086; neighbours 1 Si at 1.62 Å, 1 Al at 1.75 Å
O ×2 at 0.3700 0.1307 0.5037; neighbours 1 Si at 1.62 Å, 1 Al at 1.74 Å
O ×2 at 0.1202 0.9593 0.1852; neighbours 1 Si at 1.61 Å, 1 Al at 1.74 Å
O ×2 at 0.3927 0.0006 0.3134; neighbours 1 Si at 1.60 Å, 1 Al at 1.73 Å
O ×2 at 0.6903 0.7397 0.1120; neighbours 1 Si at 1.59 Å, 1 Al at 1.73 Å
O ×2 at 0.8181 0.7185 0.3829; neighbours 1 Si at 1.61 Å, 1 Al at 1.74 Å
O ×2 at 0.8976 0.7710 0.1965; neighbours 1 Si at 1.60 Å, 1 Al at 1.73 Å
O ×2 at 0.6154 0.8039 0.3015; neighbours 1 Si at 1.61 Å, 1 Al at 1.74 Å
O ×2 at 0.3058 0.0498 0.1122; neighbours 1 Si at 1.61 Å, 1 Al at 1.75 Å
O ×2 at 0.2012 0.0323 0.3905; neighbours 1 Si at 1.60 Å, 1 Al at 1.72 Å
O ×2 at 0.8227 0.0927 0.2991; neighbours 2 Si at 1.63 Å
O ×2 at 0.6509 0.1172 0.1769; neighbours 2 Si at 1.64 Å
O ×2 at 0.3098 0.3667 0.3496; neighbours 2 Si at 1.63–1.65 Å
O ×2 at 0.1841 0.3484 0.1790; neighbours 2 Si at 1.63 Å
Volume 267.6 Å³ per formula unit, formation energy -52.83 eV per formula unit

RbAlH8N4
Space group P4/n (No. 85), 28 atoms in the conventional cell, origin choice 2
Cell: a = 7.224 Å, c = 5.247 Å
Rb ×2 at 0.7500 0.7500 0.7615; neighbours 12 N at 3.12–3.77 Å
Al ×2 at 0.2500 0.7500 0.0000; neighbours 4 N at 1.85 Å
H ×8 at 0.5342 0.9238 0.1923; neighbours 1 N at 1.01 Å
H ×8 at 0.7895 0.0691 0.3994; neighbours 1 N at 1.01 Å
N ×8 at 0.6480 0.4168 0.2275; neighbours 2 H at 1.01 Å, 1 Al at 1.85 Å, 3 Rb at 3.12–3.77 Å
Volume 136.9 Å³ per formula unit, formation energy -7.47 eV per formula unit
Same arrangement of atoms: CsAlH8N4

Rb2AlH4N2
Space group P1 (No. 1), 36 atoms in the conventional cell
Cell: a = 8.054 Å, b = 8.960 Å, c = 9.250 Å, α = 85.77 °, β = 85.95 °, γ = 66.89 °
Rb ×1 at 0.6917 0.8206 0.0406; neighbours 4 N at 2.90–3.81 Å
Rb ×1 at 0.4957 0.9866 0.6578; neighbours 4 N at 2.90–3.47 Å
Rb ×1 at 0.5308 0.6496 0.3880; neighbours 6 N at 3.01–3.17 Å
Rb ×1 at 0.6176 0.2230 0.2075; neighbours 4 N at 3.03–3.49 Å
Rb ×1 at 0.8897 0.2144 0.5850; neighbours 6 N at 3.18–3.55 Å
Rb ×1 at 0.3005 0.6740 0.7756; neighbours 5 N at 2.89–3.21 Å
Rb ×1 at 0.2007 0.8584 0.1184; neighbours 4 N at 2.86–3.30 Å
Rb ×1 at 0.2483 0.2606 0.9910; neighbours 4 N at 2.92–3.70 Å
Al ×1 at 0.9460 0.8090 0.4497; neighbours 1 N at 1.92 Å
Al ×1 at 0.2059 0.3964 0.5579; neighbours 1 N at 1.94 Å
Al ×1 at 0.9231 0.6240 0.6787; neighbours 1 N at 1.92 Å
Al ×1 at 0.0615 0.5257 0.3162; neighbours 1 N at 1.95 Å
H ×1 at 0.6634 0.5207 0.6528; neighbours 1 N at 1.02 Å
H ×1 at 0.8158 0.4605 0.1989; neighbours 1 N at 1.02 Å
H ×1 at 0.7441 0.0695 0.8446; neighbours 1 N at 1.03 Å
H ×1 at 0.0376 0.0267 0.8529; neighbours 1 N at 1.03 Å
H ×1 at 0.6273 0.4898 0.0072; neighbours 1 N at 1.02 Å
H ×1 at 0.3244 0.1027 0.3061; neighbours 1 N at 1.03 Å
H ×1 at 0.5244 0.3144 0.5093; neighbours 1 N at 1.02 Å
H ×1 at 0.1454 0.9112 0.5735; neighbours 1 N at 1.02 Å
H ×1 at 0.4318 0.5363 0.0878; neighbours 1 N at 1.03 Å
H ×1 at 0.6522 0.2556 0.8832; neighbours 1 N at 1.03 Å
H ×1 at 0.6634 0.5906 0.8068; neighbours 1 N at 1.02 Å
H ×1 at 0.2024 0.9280 0.4033; neighbours 1 N at 1.02 Å
H ×1 at 0.9776 0.3006 0.2657; neighbours 1 N at 1.02 Å
H ×1 at 0.4943 0.3221 0.6830; neighbours 1 N at 1.03 Å
H ×1 at 0.1456 0.1298 0.7782; neighbours 1 N at 1.02 Å
H ×1 at 0.5221 0.9659 0.3066; neighbours 1 N at 1.03 Å
N ×1 at 0.5300 0.5813 0.0624; neighbours 2 H at 1.02 Å, 5 Rb at 2.88–3.21 Å
N ×1 at 0.6272 0.1515 0.8902; neighbours 2 H at 1.03 Å, 5 Rb at 2.92–3.55 Å
N ×1 at 0.6916 0.6070 0.6991; neighbours 2 H at 1.02 Å, 1 Al at 1.92 Å, 5 Rb at 3.01–3.81 Å
N ×1 at 0.1489 0.8652 0.4754; neighbours 2 H at 1.02 Å, 1 Al at 1.92 Å, 4 Rb at 3.01–3.30 Å
N ×1 at 0.8984 0.4185 0.2844; neighbours 2 H at 1.02 Å, 1 Al at 1.95 Å, 4 Rb at 3.01–3.70 Å
N ×1 at 0.4458 0.3869 0.5882; neighbours 2 H at 1.02 Å, 1 Al at 1.94 Å, 4 Rb at 3.00–3.47 Å
N ×1 at 0.1669 0.0173 0.8259; neighbours 2 H at 1.02 Å, 5 Rb at 2.89–3.18 Å
N ×1 at 0.4075 0.0057 0.2479; neighbours 2 H at 1.03 Å, 5 Rb at 2.86–3.15 Å
Volume 152.9 Å³ per formula unit, formation energy -2.40 eV per formula unit

RbAlH8N4
Space group P4/n (No. 85), 28 atoms in the conventional cell, origin choice 2
Cell: a = 7.292 Å, c = 4.982 Å
Rb ×2 at 0.2500 0.2500 0.6646; neighbours 12 N at 3.26–3.77 Å
Al ×2 at 0.7500 0.2500 0.0000; neighbours 4 N at 1.85 Å
H ×8 at 0.4642 0.4157 0.1853; neighbours 1 N at 1.01 Å
H ×8 at 0.6167 0.1174 0.5787; neighbours 1 N at 1.01 Å
N ×8 at 0.8412 0.4237 0.7632; neighbours 2 H at 1.01 Å, 1 Al at 1.85 Å, 3 Rb at 3.26–3.77 Å
Volume 132.4 Å³ per formula unit, formation energy -7.46 eV per formula unit

NaAlH2
Space group I4_1md (No. 109), 32 atoms in the conventional cell
Cell: a = 6.665 Å, c = 9.682 Å
Na ×8 at 0.0000 0.7542 0.3896; neighbours 4 H at 2.32–2.57 Å
Al ×8 at 0.5000 0.2980 0.3791; neighbours 4 H at 1.81–1.84 Å
H ×16 at 0.3111 0.8123 0.4903; neighbours 2 Al at 1.81–1.84 Å, 2 Na at 2.32–2.57 Å
Volume 53.8 Å³ per formula unit, formation energy 0.51 eV per formula unit